## Polymorphs of Li2MnVH2P2O10 (computed, from a machine-learned potential, ±7 meV/atom)

1) P-1, 171.6 Å³ per formula unit, energy above the lowest 7 meV/atom; a = 6.771 Å, b = 7.214 Å, c = 7.962 Å, α = 90.6 °, β = 93.3 °, γ = 117.8 °
   Li: 5 O at 1.97–2.16 Å
   Mn: 6 O at 1.89–2.13 Å
   V: 6 O at 1.93–2.06 Å
   P: 4 O at 1.52–1.55 Å
   H: 1 O at 0.98 Å
   O: 0 to 1 P at 1.52–1.55 Å, 0 to 2 V at 1.93–2.06 Å, 0 to 2 Li at 1.97–2.16 Å, 0 to 2 Mn at 1.89–2.13 Å, 0 to 1 H at 0.98 Å

2) P-1, 171.2 Å³ per formula unit, energy above the lowest 3 meV/atom; a = 5.363 Å, b = 7.189 Å, c = 9.883 Å, α = 104.1 °, β = 99.9 °, γ = 106.4 °
   Li: 5 O at 1.98–2.14 Å
   Mn: 6 O at 1.92–2.15 Å
   V: 6 O at 1.93–2.05 Å
   P: 4 O at 1.51–1.55 Å
   H: 1 O at 0.98 Å
   O: 0 to 1 H at 0.98 Å, 0 to 1 Mn at 1.92–2.15 Å, 0 to 2 Li at 1.98–2.14 Å, 0 to 1 V at 1.93–2.05 Å, 0 to 1 P at 1.51–1.55 Å

3) P-1, 171.0 Å³ per formula unit, energy above the lowest 0 meV/atom; a = 5.117 Å, b = 5.344 Å, c = 7.191 Å, α = 104.8 °, β = 110.5 °, γ = 99.3 °
   Li: 5 O at 1.96–2.15 Å
   Mn: 6 O at 1.91–2.17 Å
   V: 6 O at 1.98–2.06 Å
   P: 4 O at 1.52–1.54 Å
   H: 1 O at 0.98 Å
   O: 0 to 1 H at 0.98 Å, 0 to 1 Mn at 1.91–2.17 Å, 0 to 2 Li at 1.96–2.15 Å, 0 to 1 V at 1.98–2.06 Å, 0 to 1 P at 1.52–1.54 Å

4) P-1, 171.7 Å³ per formula unit, energy above the lowest 5 meV/atom; a = 5.378 Å, b = 9.905 Å, c = 10.021 Å, α = 79.6 °, β = 82.7 °, γ = 80.5 °
   Li: 5 O at 1.96–2.17 Å
   Mn: 6 O at 1.88–2.18 Å
   V: 6 O at 1.93–2.05 Å
   P: 4 O at 1.51–1.55 Å
   H: 1 O at 0.98 Å
   O: 0 to 1 P at 1.51–1.55 Å, 0 to 2 V at 1.93–2.05 Å, 0 to 2 Li at 1.96–2.17 Å, 0 to 2 Mn at 1.88–2.18 Å, 0 to 1 H at 0.98 Å